## Relaxed crystal structures (computed, ±5 kJ/mol per atom)

Na2BeB2O5
Space group C2/c (No. 15), 40 atoms in the conventional cell
Cell: a = 5.767 Å, b = 8.125 Å, c = 8.850 Å, β = 100.13 °
Na ×8 at 0.9858 0.3054 0.4256; neighbours 7 O at 2.30–2.76 Å
Be ×4 at 0.0000 0.7100 0.2500; neighbours 4 O at 1.63–1.65 Å
B ×8 at 0.3346 0.4932 0.3230; neighbours 3 O at 1.35–1.41 Å
O ×8 at 0.8435 0.1719 0.8411; neighbours 1 B at 1.35 Å, 1 Be at 1.63 Å, 3 Na at 2.32–2.76 Å
O ×8 at 0.1693 0.4108 0.8724; neighbours 1 B at 1.36 Å, 1 Be at 1.65 Å, 3 Na at 2.30–2.61 Å
O ×4 at 0.0000 0.9260 0.7500; neighbours 2 B at 1.41 Å, 2 Na at 2.45 Å
Volume 102.1 Å³ per formula unit, formation energy -2589 kJ/mol

LiAlVO4
Space group P1 (No. 1), 14 atoms in the conventional cell
Cell: a = 5.678 Å, b = 5.702 Å, c = 5.708 Å, α = 90.27 °, β = 119.55 °, γ = 119.32 °
Li ×1 at 0.2503 0.3904 0.1259; neighbours 4 O at 1.90–1.99 Å
Li ×1 at 0.7509 0.6154 0.8764; neighbours 4 O at 1.93–1.95 Å
Al ×1 at 0.9914 0.9881 0.4845; neighbours 6 O at 1.87–2.01 Å
Al ×1 at 0.4946 0.9902 0.4989; neighbours 6 O at 1.87–1.97 Å
V ×1 at 0.4982 0.0203 0.0075; neighbours 6 O at 1.79–2.01 Å
V ×1 at 0.0236 0.5030 0.5199; neighbours 6 O at 1.82–2.08 Å
O ×1 at 0.0275 0.7500 0.2917; neighbours 2 Al at 1.89–1.91 Å, 1 V at 1.92 Å, 1 Li at 1.95 Å
O ×1 at 0.5359 0.7960 0.2725; neighbours 2 Al at 1.87 Å, 1 Li at 1.91 Å, 1 V at 1.98 Å
O ×1 at 0.4582 0.2013 0.7183; neighbours 2 Al at 1.88–1.90 Å, 1 V at 1.93 Å, 1 Li at 1.95 Å
O ×1 at 0.9652 0.2409 0.7032; neighbours 1 V at 1.82 Å, 2 Al at 1.93–2.01 Å, 1 Li at 1.99 Å
O ×1 at 0.5136 0.2319 0.2545; neighbours 2 V at 1.79–2.08 Å, 1 Li at 1.96 Å, 1 Al at 1.97 Å
O ×1 at 0.9797 0.2328 0.2627; neighbours 1 Al at 1.89 Å, 1 Li at 1.90 Å, 2 V at 1.96 Å
O ×1 at 0.0258 0.7712 0.7369; neighbours 1 Al at 1.90 Å, 1 Li at 1.93 Å, 2 V at 1.94–1.96 Å
O ×1 at 0.4851 0.7684 0.7471; neighbours 2 V at 1.89–2.01 Å, 1 Al at 1.91 Å, 1 Li at 1.94 Å
Volume 66.3 Å³ per formula unit, formation energy -1896 kJ/mol

B3H5
Space group Cmc2_1 (No. 36), 64 atoms in the conventional cell
Cell: a = 7.467 Å, b = 9.087 Å, c = 8.312 Å
B ×4 at 0.5000 0.1976 0.6265; neighbours 3 H at 1.18–1.30 Å, 3 B at 1.75–1.78 Å
B ×8 at 0.6882 0.2925 0.7074; neighbours 3 H at 1.18–1.36 Å, 3 B at 1.73–1.78 Å
B ×8 at 0.1094 0.9330 0.8292; neighbours 2 H at 1.19–1.32 Å, 3 B at 1.63–1.81 Å
B ×4 at 0.5000 0.2558 0.8268; neighbours 1 H at 1.18 Å, 5 B at 1.75–1.81 Å
H ×8 at 0.1808 0.9369 0.6836; neighbours 2 B at 1.32 Å
H ×8 at 0.6263 0.2711 0.5548; neighbours 2 B at 1.30–1.36 Å
H ×4 at 0.5000 0.0757 0.5775; neighbours 1 B at 1.18 Å
H ×8 at 0.3345 0.7430 0.7059; neighbours 1 B at 1.18 Å
H ×4 at 0.5000 0.8291 0.4347; neighbours 1 B at 1.18 Å
H ×8 at 0.2157 0.0223 0.4232; neighbours 1 B at 1.19 Å
Volume 70.5 Å³ per formula unit, formation energy -11 kJ/mol

K3MgNbO8
Space group P1 (No. 1), 13 atoms in the conventional cell
Cell: a = 5.788 Å, b = 6.626 Å, c = 6.627 Å, α = 119.10 °, β = 110.73 °, γ = 90.16 °
K ×1 at 0.1443 0.7298 0.4107; neighbours 8 O at 2.59–3.14 Å
K ×1 at 0.7851 0.3441 0.6020; neighbours 8 O at 2.61–3.45 Å
K ×1 at 0.5181 0.5686 0.1512; neighbours 6 O at 2.56–3.00 Å
Mg ×1 at 0.5039 0.9354 0.9756; neighbours 6 O at 2.03–2.11 Å
Nb ×1 at 0.0054 0.9683 0.9858; neighbours 8 O at 1.97–2.21 Å
O ×1 at 0.7783 0.2333 0.1124; neighbours 1 O at 1.49 Å, 1 Mg at 2.11 Å, 1 Nb at 2.21 Å, 3 K at 2.65–3.14 Å
O ×1 at 0.2549 0.1477 0.9083; neighbours 1 O at 1.48 Å, 1 Mg at 2.10 Å, 1 Nb at 2.21 Å, 3 K at 2.56–3.45 Å
O ×1 at 0.8091 0.7943 0.0636; neighbours 1 Nb at 1.97 Å, 1 Mg at 2.04 Å, 3 K at 2.63–3.02 Å
O ×1 at 0.1736 0.7103 0.8374; neighbours 1 Nb at 1.97 Å, 1 Mg at 2.03 Å, 3 K at 2.68–2.86 Å
O ×1 at 0.3524 0.9749 0.2308; neighbours 1 Nb at 2.07 Å, 1 Mg at 2.08 Å, 3 K at 2.73–2.90 Å
O ×1 at 0.6461 0.7717 0.7021; neighbours 1 Mg at 2.07 Å, 1 Nb at 2.10 Å, 3 K at 2.77–3.00 Å
O ×1 at 0.9867 0.0472 0.7264; neighbours 1 O at 1.48 Å, 1 Nb at 2.00 Å, 2 K at 2.59–2.61 Å
O ×1 at 0.0420 0.2745 0.2938; neighbours 1 O at 1.49 Å, 1 Nb at 2.00 Å, 2 K at 2.73–2.80 Å
Volume 202.9 Å³ per formula unit, formation energy -2160 kJ/mol

Na4AlZrSi2PO12
Space group Cc (No. 9), 84 atoms in the conventional cell
Cell: a = 15.207 Å, b = 9.127 Å, c = 8.922 Å, β = 125.46 °
Na ×4 at 0.1887 0.5719 0.2434; neighbours 7 O at 2.40–2.94 Å
Na ×4 at 0.5183 0.6194 0.3181; neighbours 7 O at 2.36–2.92 Å
Na ×4 at 0.8119 0.5550 0.2356; neighbours 7 O at 2.35–2.74 Å
Na ×4 at 0.2614 0.2479 0.5143; neighbours 6 O at 2.28–2.63 Å
Zr ×4 at 0.6032 0.7468 0.0612; neighbours 6 O at 2.00–2.14 Å
Al ×4 at 0.3976 0.2169 0.9543; neighbours 5 O at 1.80–1.97 Å
Si ×4 at 0.9980 0.4505 0.2577; neighbours 4 O at 1.62 Å
Si ×4 at 0.6446 0.3888 0.2501; neighbours 4 O at 1.62–1.64 Å
P ×4 at 0.8480 0.8939 0.2163; neighbours 4 O at 1.51–1.55 Å
O ×4 at 0.8381 0.8401 0.0451; neighbours 1 P at 1.53 Å, 1 Al at 1.89 Å, 1 Na at 2.44 Å
O ×4 at 0.9198 0.5480 0.0748; neighbours 1 Si at 1.62 Å, 1 Al at 1.80 Å, 2 Na at 2.64–2.74 Å
O ×4 at 0.0318 0.8134 0.0859; neighbours 1 Si at 1.63 Å, 1 Al at 1.88 Å, 2 Na at 2.36–2.94 Å
O ×4 at 0.1625 0.1336 0.9461; neighbours 1 Si at 1.62 Å, 1 Zr at 2.00 Å, 2 Na at 2.35–2.92 Å
O ×4 at 0.0723 0.4424 0.9333; neighbours 1 Si at 1.62 Å, 1 Zr at 2.02 Å, 1 Na at 2.55 Å
O ×4 at 0.9569 0.1566 0.8872; neighbours 1 P at 1.53 Å, 1 Zr at 2.01 Å, 1 Na at 2.87 Å
O ×4 at 0.2448 0.1804 0.7544; neighbours 1 Si at 1.63 Å, 1 Al at 1.97 Å, 3 Na at 2.38–2.43 Å
O ×4 at 0.4211 0.1527 0.7830; neighbours 1 Si at 1.62 Å, 1 Al at 1.85 Å, 3 Na at 2.38–2.46 Å
O ×4 at 0.3372 0.4416 0.7125; neighbours 1 P at 1.51 Å, 3 Na at 2.28–2.43 Å
O ×4 at 0.7661 0.8205 0.2429; neighbours 1 P at 1.55 Å, 1 Zr at 2.14 Å, 3 Na at 2.53–2.58 Å
O ×4 at 0.0812 0.3459 0.2484; neighbours 1 Si at 1.63 Å, 1 Zr at 2.09 Å, 3 Na at 2.50–2.65 Å
O ×4 at 0.6464 0.5675 0.2353; neighbours 1 Si at 1.64 Å, 1 Zr at 2.08 Å, 3 Na at 2.50–2.63 Å
Volume 252.2 Å³ per formula unit, formation energy -5971 kJ/mol

Ta3Pb
Space group Pm-3m (No. 221), 4 atoms in the conventional cell
Cell: a = 4.218 Å
Ta ×3 at 0.5000 0.0000 0.0000; neighbours 4 Pb at 2.98 Å, 14 Ta at 2.98–4.22 Å
Pb ×1 at 0.5000 0.5000 0.5000; neighbours 12 Ta at 2.98 Å
Volume 75.0 Å³ per formula unit, formation energy 63 kJ/mol
Same arrangement of atoms: Pr3Tl, Pr3Sn, Dy3Bi, NdTh3

LiWO2
Space group R-3m (No. 166), 12 atoms in the conventional cell
Cell: a = 2.755 Å, c = 16.180 Å
Li ×3 at 0.3333 0.6667 0.1667; neighbours 6 O at 2.04 Å
W ×3 at 0.0000 0.0000 0.0000; neighbours 6 O at 2.13 Å, 6 W at 2.76 Å
O ×6 at 0.6667 0.3333 0.0875; neighbours 3 Li at 2.04 Å, 3 W at 2.13 Å
Volume 35.5 Å³ per formula unit, formation energy -734 kJ/mol

MgMnF6
Space group R-3 (No. 148), 24 atoms in the conventional cell
Cell: a = 4.931 Å, c = 13.092 Å
Mg ×3 at 0.3333 0.6667 0.1667; neighbours 6 F at 1.98 Å
Mn ×3 at 0.6667 0.3333 0.3333; neighbours 6 F at 1.80 Å
F ×18 at 0.9814 0.3724 0.2539; neighbours 1 Mn at 1.80 Å, 1 Mg at 1.98 Å
Volume 91.9 Å³ per formula unit, formation energy -2289 kJ/mol
Same arrangement of atoms: MgRhF6, PdZrF6, WTeO6, CoZrF6